# Relaxed crystal structures (calculated, ±0.05 eV per atom)

Li2PtGe
Space group Cm (No. 8), 8 atoms in the conventional cell
Cell: a = 8.733 Å, b = 3.001 Å, c = 4.521 Å, β = 108.17 °
Li ×2 at 0.9951 0.0000 0.0428; neighbours 5 Li at 2.44–3.00 Å, 4 Pt at 2.67–2.76 Å, 4 Ge at 2.74–3.09 Å
Li ×2 at 0.2560 0.5000 0.2129; neighbours 5 Li at 2.44–3.00 Å, 4 Ge at 2.63–2.80 Å, 4 Pt at 2.71–3.07 Å
Ge ×2 at 0.2431 0.0000 0.6833; neighbours 3 Pt at 2.48–2.52 Å, 8 Li at 2.63–3.09 Å
Pt ×2 at 0.0056 0.5000 0.5609; neighbours 3 Ge at 2.48–2.52 Å, 8 Li at 2.67–3.07 Å, 2 Pt at 3.00 Å
Volume 56.3 Å³ per formula unit, formation energy -1.94 eV per formula unit

Rb2MgO2
Space group Ibam (No. 72), 20 atoms in the conventional cell
Cell: a = 6.210 Å, b = 10.933 Å, c = 5.468 Å
Rb ×8 at 0.8611 0.1551 0.0000; neighbours 6 O at 2.78–3.38 Å
Mg ×4 at 0.0000 0.5000 0.2500; neighbours 4 O at 2.00 Å
O ×8 at 0.6707 0.0914 0.5000; neighbours 2 Mg at 2.00 Å, 6 Rb at 2.78–3.38 Å
Volume 92.8 Å³ per formula unit, formation energy -9.63 eV per formula unit

MgNb4VO12
Space group P1 (No. 1), 18 atoms in the conventional cell
Cell: a = 5.173 Å, b = 5.597 Å, c = 7.502 Å, α = 95.35 °, β = 90.25 °, γ = 90.02 °
Mg ×1 at 0.9993 0.5785 0.2152; neighbours 6 O at 2.02–2.19 Å
Nb ×1 at 0.0137 0.0103 0.0118; neighbours 6 O at 1.80–2.24 Å
Nb ×1 at 0.4863 0.4883 0.4975; neighbours 6 O at 1.86–2.14 Å
Nb ×1 at 0.9812 0.0093 0.5097; neighbours 6 O at 1.80–2.25 Å, 1 V at 2.89 Å
Nb ×1 at 0.5100 0.4891 0.9959; neighbours 6 O at 1.84–2.16 Å
V ×1 at 0.0022 0.5890 0.7064; neighbours 6 O at 2.07–2.12 Å, 1 Nb at 2.89 Å
O ×1 at 0.2973 0.7586 0.5810; neighbours 2 Nb at 1.86–2.25 Å, 1 V at 2.07 Å
O ×1 at 0.0961 0.9381 0.2683; neighbours 2 Nb at 1.92–2.05 Å, 1 Mg at 2.08 Å
O ×1 at 0.3119 0.1595 0.9675; neighbours 2 Nb at 1.80–2.10 Å
O ×1 at 0.1836 0.2849 0.5823; neighbours 2 Nb at 1.90–2.07 Å, 1 V at 2.09 Å
O ×1 at 0.8181 0.2860 0.0869; neighbours 2 Nb at 1.89–2.11 Å, 1 Mg at 2.04 Å
O ×1 at 0.3625 0.4700 0.2634; neighbours 2 Nb at 1.86–2.16 Å, 1 Mg at 2.02 Å
O ×1 at 0.6350 0.4648 0.7619; neighbours 2 Nb at 1.87–2.14 Å, 1 V at 2.08 Å
O ×1 at 0.1819 0.6452 0.9612; neighbours 2 Nb at 1.94–2.22 Å, 1 V at 2.12 Å, 1 Mg at 2.19 Å
O ×1 at 0.8209 0.6414 0.4590; neighbours 2 Nb at 1.97–2.22 Å, 1 Mg at 2.05 Å, 1 V at 2.12 Å
O ×1 at 0.7089 0.7482 0.0783; neighbours 2 Nb at 1.84–2.24 Å, 1 Mg at 2.09 Å
O ×1 at 0.8933 0.9433 0.7680; neighbours 2 Nb at 1.93–2.06 Å, 1 V at 2.07 Å
O ×1 at 0.6858 0.1627 0.4632; neighbours 2 Nb at 1.80–2.09 Å
Volume 216.2 Å³ per formula unit, formation energy -50.07 eV per formula unit

NbCoSi
Space group Pnma (No. 62), 12 atoms in the conventional cell
Cell: a = 6.218 Å, b = 3.640 Å, c = 7.046 Å
Nb ×4 at 0.5214 0.7500 0.8210; neighbours 5 Si at 2.62–2.64 Å, 6 Co at 2.76–2.91 Å, 6 Nb at 3.12–3.64 Å
Co ×4 at 0.6413 0.7500 0.4372; neighbours 4 Si at 2.29–2.39 Å, 2 Co at 2.68 Å, 6 Nb at 2.76–2.91 Å
Si ×4 at 0.2740 0.7500 0.3811; neighbours 4 Co at 2.29–2.39 Å, 5 Nb at 2.62–2.64 Å
Volume 39.9 Å³ per formula unit, formation energy -2.26 eV per formula unit

LuBrO
Space group P4/nmm (No. 129), 6 atoms in the conventional cell, origin choice 2
Cell: a = 3.746 Å, c = 8.281 Å
Lu ×2 at 0.2500 0.2500 0.3668; neighbours 4 O at 2.17 Å, 5 Br at 3.11–3.83 Å
Br ×2 at 0.7500 0.7500 0.1706; neighbours 5 Lu at 3.11–3.83 Å
O ×2 at 0.2500 0.7500 0.5000; neighbours 4 Lu at 2.17 Å
Volume 58.1 Å³ per formula unit, formation energy -9.66 eV per formula unit

Cs2KAsF6
Space group Fm-3m (No. 225), 40 atoms in the conventional cell
Cell: a = 9.160 Å
Cs ×8 at 0.7500 0.2500 0.2500; neighbours 12 F at 3.25 Å
K ×4 at 0.5000 0.0000 0.0000; neighbours 6 F at 2.54 Å
As ×4 at 0.5000 0.0000 0.5000; neighbours 6 F at 2.04 Å
F ×24 at 0.7232 0.0000 0.5000; neighbours 1 As at 2.04 Å, 1 K at 2.54 Å, 4 Cs at 3.25 Å
Volume 192.1 Å³ per formula unit, formation energy -26.74 eV per formula unit
Same arrangement of atoms: Rb2NaMoCl6, Rb2CuInF6, Cs2RbTlI6, Rb2NaGaCl6

Li9Cr19O48
Space group P1 (No. 1), 76 atoms in the conventional cell
Cell: a = 4.948 Å, b = 9.945 Å, c = 16.956 Å, α = 89.67 °, β = 89.75 °, γ = 89.79 °
Li: neighbours 6 O at 1.94–2.48 Å
Cr: neighbours 4 to 6 O at 1.59–2.01 Å
O: neighbours 1 to 3 Cr at 1.59–2.01 Å, 0 to 2 Li at 1.94–2.48 Å
Volume 834.3 Å³ per formula unit, formation energy -149.52 eV per formula unit

CoH4SeClO6
Space group P-1 (No. 2), 26 atoms in the conventional cell
Cell: a = 6.434 Å, b = 7.024 Å, c = 7.326 Å, α = 67.17 °, β = 72.37 °, γ = 77.12 °
Co ×1 at 0.5000 0.5000 0.0000; neighbours 6 O at 1.90–1.93 Å
Co ×1 at 0.0000 0.0000 0.5000; neighbours 4 O at 1.91 Å, 2 Cl at 2.22 Å
H ×2 at 0.6510 0.4784 0.6585; neighbours 1 O at 0.99 Å
H ×2 at 0.4164 0.6137 0.6646; neighbours 1 O at 0.99 Å
H ×2 at 0.3272 0.1649 0.4419; neighbours 1 O at 0.98 Å
H ×2 at 0.2225 0.0764 0.6733; neighbours 1 O at 0.98 Å
Se ×2 at 0.2493 0.2413 0.0183; neighbours 4 O at 1.59–1.69 Å
Cl ×2 at 0.8544 0.3264 0.4648; neighbours 1 Co at 2.22 Å
O ×2 at 0.1047 0.0704 0.2113; neighbours 1 Se at 1.64 Å, 1 Co at 1.91 Å
O ×2 at 0.5123 0.2128 0.0314; neighbours 1 Se at 1.69 Å, 1 Co at 1.93 Å
O ×2 at 0.2286 0.2296 0.8115; neighbours 1 Se at 1.59 Å
O ×2 at 0.5536 0.5860 0.7100; neighbours 2 H at 0.99 Å, 1 Co at 1.91 Å
O ×2 at 0.2008 0.4848 0.0256; neighbours 1 Se at 1.69 Å, 1 Co at 1.90 Å
O ×2 at 0.2576 0.0456 0.5466; neighbours 2 H at 0.98 Å, 1 Co at 1.91 Å
Volume 144.4 Å³ per formula unit, formation energy -12.25 eV per formula unit